# Crystal structures (computed, ±0.05 eV/atom)

### SF4
Space group Fmm2 (No. 42), 20 atoms in the conventional cell
Cell: a = 6.543 Å, b = 7.060 Å, c = 6.255 Å
S ×4 at 0.0000 0.0000 0.0700; neighbours 4 F at 1.54–1.65 Å
F ×8 at 0.0000 0.3307 0.4139; neighbours 1 S at 1.54 Å
F ×8 at 0.7522 0.0000 0.5511; neighbours 1 S at 1.65 Å
Volume 72.2 Å³ per formula unit, formation energy -1.681 eV/atom

### Sn15Ru3O14
Space group Cm (No. 8), 64 atoms in the conventional cell
Cell: a = 12.384 Å, b = 7.049 Å, c = 12.878 Å, β = 108.61 °
Sn ×2 at 0.5984 0.5000 0.1780; neighbours 3 O at 2.05 Å, 1 Ru at 2.53 Å
Sn ×2 at 0.0125 0.5000 0.4189; neighbours 4 O at 2.06–2.24 Å, 1 Ru at 2.55 Å
Sn ×4 at 0.7535 0.7569 0.4253; neighbours 4 O at 2.05–2.26 Å, 1 Ru at 2.57 Å
Sn ×2 at 0.9044 0.0000 0.6597; neighbours 4 O at 2.06–2.30 Å, 1 Ru at 2.54 Å
Sn ×2 at 0.0581 0.5000 0.1268; neighbours 3 O at 2.09–2.14 Å, 1 Ru at 2.54 Å
Sn ×2 at 0.3488 0.5000 0.9195; neighbours 4 O at 2.11–2.29 Å, 1 Ru at 2.59 Å
Sn ×4 at 0.8316 0.7400 0.1618; neighbours 2 O at 2.14–2.34 Å, 2 Ru at 2.59–2.62 Å
Sn ×2 at 0.3194 0.0000 0.8878; neighbours 3 O at 2.02–2.06 Å, 1 Ru at 2.51 Å
Sn ×4 at 0.0902 0.2372 0.9108; neighbours 2 O at 2.11–2.30 Å, 2 Ru at 2.58 Å
Sn ×4 at 0.1632 0.2589 0.6527; neighbours 4 O at 2.04–2.30 Å, 1 Ru at 2.54 Å
Sn ×2 at 0.9843 0.0000 0.3804; neighbours 3 O at 2.06 Å
Ru ×2 at 0.8022 0.5000 0.3056; neighbours 6 Sn at 2.53–2.62 Å
Ru ×2 at 0.1153 0.0000 0.7679; neighbours 6 Sn at 2.51–2.58 Å
Ru ×2 at 0.7110 0.0000 0.0343; neighbours 6 Sn at 2.54–2.59 Å
O ×4 at 0.0906 0.7870 0.4661; neighbours 4 Sn at 2.07–2.30 Å
O ×2 at 0.5411 0.5000 0.0096; neighbours 4 Sn at 2.05–2.30 Å
O ×2 at 0.8776 0.0000 0.4743; neighbours 4 Sn at 2.06–2.30 Å
O ×2 at 0.8762 0.5000 0.0569; neighbours 4 Sn at 2.06–2.34 Å
O ×2 at 0.0759 0.5000 0.5878; neighbours 3 Sn at 2.04–2.06 Å
O ×2 at 0.1563 0.5000 0.3683; neighbours 3 Sn at 2.08 Å
O ×4 at 0.7981 0.7764 0.5929; neighbours 3 Sn at 2.05 Å
O ×4 at 0.4139 0.2325 0.8844; neighbours 3 Sn at 2.02–2.15 Å
O ×4 at 0.0107 0.2472 0.1845; neighbours 3 Sn at 2.07–2.14 Å
O ×2 at 0.2742 0.5000 0.7477; neighbours 4 Sn at 2.11–2.28 Å
Volume 532.7 Å³ per formula unit, formation energy -1.393 eV/atom

### YCo6Ga6
Space group Immm (No. 71), 26 atoms in the conventional cell
Cell: a = 5.016 Å, b = 8.224 Å, c = 8.580 Å
Y ×2 at 0.0000 0.0000 0.0000; neighbours 8 Ga at 2.82–2.98 Å, 12 Co at 3.19–3.22 Å
Ga ×4 at 0.0000 0.5000 0.6866; neighbours 6 Co at 2.47–2.54 Å, 4 Ga at 2.85–2.98 Å, 2 Y at 2.98 Å
Ga ×4 at 0.0000 0.3426 0.0000; neighbours 3 Ga at 2.59–2.98 Å, 6 Co at 2.60–2.65 Å, 1 Y at 2.82 Å
Ga ×4 at 0.5000 0.5000 0.8446; neighbours 6 Co at 2.52–2.54 Å, 3 Ga at 2.67–2.85 Å, 1 Y at 2.96 Å
Co ×8 at 0.7500 0.7500 0.7500; neighbours 6 Ga at 2.47–2.60 Å, 4 Co at 2.49–2.51 Å, 2 Y at 3.22 Å
Co ×4 at 0.5000 0.7605 0.0000; neighbours 4 Co at 2.49 Å, 6 Ga at 2.52–2.65 Å, 2 Y at 3.19 Å
Volume 177.0 Å³ per formula unit, formation energy -0.373 eV/atom

### NaCo3
Space group P6_3/mmc (No. 194), 8 atoms in the conventional cell
Cell: a = 5.906 Å, c = 4.038 Å
Na ×2 at 0.3333 0.6667 0.7500; neighbours 12 Co at 2.87–2.97 Å, 8 Na at 3.96–4.04 Å
Co ×6 at 0.8657 0.7314 0.7500; neighbours 8 Co at 2.38–3.41 Å, 4 Na at 2.87–2.97 Å
Volume 61.0 Å³ per formula unit, formation energy 0.666 eV/atom

### Re3Se4O3
Space group Pa-3 (No. 205), 80 atoms in the conventional cell
Cell: a = 12.075 Å
Re ×24 at 0.9409 0.5854 0.8203; neighbours 1 O at 1.68 Å, 4 Se at 2.50 Å
Se ×24 at 0.7836 0.4759 0.8990; neighbours 3 Re at 2.50 Å
Se ×8 at 0.1373 0.6373 0.8627; neighbours 3 Re at 2.51 Å
O ×24 at 0.8988 0.6416 0.6999; neighbours 1 Re at 1.68 Å
Volume 220.1 Å³ per formula unit, formation energy -0.494 eV/atom

### Ca14Si19
Space group R-3c (No. 167), 198 atoms in the conventional cell
Cell: a = 8.613 Å, c = 68.253 Å
Ca ×36 at 0.0038 0.2441 0.1870; neighbours 9 Si at 2.95–3.39 Å, 9 Ca at 3.59–4.33 Å
Ca ×18 at 0.2498 0.0000 0.2500; neighbours 9 Si at 2.88–3.13 Å, 8 Ca at 3.73–4.30 Å
Ca ×12 at 0.0000 0.0000 0.1099; neighbours 10 Si at 2.95–3.30 Å, 7 Ca at 3.76–4.17 Å
Ca ×12 at 0.0000 0.0000 0.0546; neighbours 9 Si at 3.11–3.44 Å, 8 Ca at 3.73–4.05 Å
Ca ×6 at 0.6667 0.3333 0.3333; neighbours 6 Si at 3.19 Å, 8 Ca at 3.59–3.73 Å
Si ×36 at 0.3879 0.0620 0.0533; neighbours 3 Si at 2.35–2.38 Å, 6 Ca at 3.02–3.22 Å
Si ×36 at 0.0738 0.3125 0.1425; neighbours 2 Si at 2.35–2.54 Å, 7 Ca at 2.95–3.44 Å
Si ×18 at 0.5838 0.0000 0.2500; neighbours 2 Si at 2.38 Å, 7 Ca at 2.88–3.25 Å
Si ×12 at 0.3333 0.6667 0.3199; neighbours 3 Si at 2.54 Å, 7 Ca at 2.95–3.39 Å
Si ×12 at 0.6667 0.3333 0.0523; neighbours 3 Si at 2.37 Å, 6 Ca at 3.01 Å
Volume 730.9 Å³ per formula unit, formation energy -0.445 eV/atom